Crystal structures (computed, ±0.7 kcal/mol per atom)

Li2CrSi7O16
Space group P1 (No. 1), 26 atoms in the conventional cell
Cell: a = 7.161 Å, b = 7.520 Å, c = 7.555 Å, α = 117.57 °, β = 104.67 °, γ = 101.86 °
Li ×1 at 0.7082 0.2909 0.4528; neighbours 4 O at 1.84–2.13 Å
Li ×1 at 0.3600 0.6259 0.7544; neighbours 4 O at 1.91–2.37 Å
Cr ×1 at 0.8707 0.6463 0.8613; neighbours 5 O at 2.01–2.55 Å
Si ×1 at 0.1352 0.1850 0.4078; neighbours 4 O at 1.61–1.63 Å
Si ×1 at 0.1629 0.4178 0.1839; neighbours 4 O at 1.60–1.65 Å
Si ×1 at 0.7247 0.1828 0.8221; neighbours 4 O at 1.58–1.64 Å
Si ×1 at 0.7031 0.8801 0.1963; neighbours 4 O at 1.58–1.65 Å
Si ×1 at 0.2744 0.8040 0.1589; neighbours 4 O at 1.58–1.64 Å
Si ×1 at 0.2853 0.1484 0.7969; neighbours 4 O at 1.60–1.65 Å
Si ×1 at 0.8434 0.7895 0.5409; neighbours 4 O at 1.57–1.64 Å
O ×1 at 0.9139 0.3093 0.0643; neighbours 2 Si at 1.60–1.64 Å
O ×1 at 0.8886 0.1240 0.3466; neighbours 2 Si at 1.61–1.65 Å, 1 Li at 2.04 Å
O ×1 at 0.1498 0.9687 0.2270; neighbours 2 Si at 1.62–1.64 Å, 1 Cr at 2.55 Å
O ×1 at 0.2700 0.2986 0.0247; neighbours 2 Si at 1.61 Å
O ×1 at 0.7646 0.7414 0.2951; neighbours 2 Si at 1.61–1.63 Å
O ×1 at 0.7322 0.3267 0.7226; neighbours 1 Si at 1.58 Å, 1 Li at 1.88 Å, 1 Cr at 2.01 Å
O ×1 at 0.2279 0.3925 0.3943; neighbours 2 Si at 1.63–1.65 Å, 1 Li at 2.23 Å
O ×1 at 0.5158 0.9551 0.2522; neighbours 2 Si at 1.62–1.63 Å, 1 Li at 2.13 Å
O ×1 at 0.5054 0.1220 0.8495; neighbours 2 Si at 1.60–1.64 Å
O ×1 at 0.7818 0.5771 0.5405; neighbours 1 Si at 1.57 Å, 1 Li at 1.84 Å, 1 Cr at 2.11 Å
O ×1 at 0.2653 0.2614 0.6548; neighbours 2 Si at 1.61–1.65 Å, 1 Li at 2.37 Å
O ×1 at 0.2539 0.6731 0.2788; neighbours 2 Si at 1.61 Å
O ×1 at 0.6490 0.7516 0.9434; neighbours 1 Si at 1.58 Å, 1 Li at 1.91 Å, 1 Cr at 2.02 Å
O ×1 at 0.7474 0.9575 0.6751; neighbours 2 Si at 1.61 Å
O ×1 at 0.0980 0.9166 0.6542; neighbours 2 Si at 1.60–1.64 Å
O ×1 at 0.1685 0.6535 0.9013; neighbours 1 Si at 1.58 Å, 1 Li at 1.96 Å, 1 Cr at 2.06 Å
Volume 323.2 Å³ per formula unit, formation energy -1759 kcal/mol

---

Li2Cr3SnO8
Space group Cm (No. 8), 28 atoms in the conventional cell
Cell: a = 10.085 Å, b = 5.884 Å, c = 5.863 Å, β = 124.64 °
Li ×2 at 0.6323 0.5000 0.8943; neighbours 4 O at 1.89–1.99 Å
Li ×2 at 0.9916 0.5000 0.4876; neighbours 6 O at 1.99–2.15 Å
Cr ×2 at 0.9956 0.5000 0.9701; neighbours 6 O at 1.78–2.07 Å
Cr ×4 at 0.7523 0.7417 0.5004; neighbours 6 O at 1.90–2.06 Å
Sn ×2 at 0.3830 0.5000 0.1140; neighbours 4 O at 1.93–2.00 Å
O ×2 at 0.7618 0.5000 0.7394; neighbours 3 Cr at 1.94–1.96 Å, 1 Li at 1.97 Å
O ×4 at 0.9865 0.7313 0.7661; neighbours 2 Cr at 1.78–1.96 Å, 2 Li at 1.99–2.15 Å
O ×2 at 0.7524 0.5000 0.2864; neighbours 2 Li at 1.89–1.99 Å, 2 Cr at 1.90 Å
O ×2 at 0.2393 0.5000 0.7138; neighbours 1 Sn at 1.93 Å, 2 Cr at 2.02 Å, 1 Li at 2.06 Å
O ×4 at 0.0117 0.7239 0.2537; neighbours 1 Sn at 1.95 Å, 1 Li at 1.99 Å, 2 Cr at 2.01–2.05 Å
O ×2 at 0.2431 0.5000 0.2541; neighbours 1 Sn at 2.00 Å, 3 Cr at 2.06 Å
Volume 143.1 Å³ per formula unit, formation energy -700 kcal/mol

---

Li2Cr3SnO8
Space group C2/c (No. 15), 56 atoms in the conventional cell
Cell: a = 10.470 Å, b = 5.874 Å, c = 10.003 Å, β = 108.50 °
Li ×8 at 0.4335 0.2484 0.5584; neighbours 4 O at 1.91–2.13 Å
Cr ×8 at 0.7500 0.9965 0.7506; neighbours 6 O at 1.98–2.00 Å
Cr ×4 at 0.7500 0.2500 0.5000; neighbours 6 O at 1.89–1.97 Å
Sn ×4 at 0.5000 0.7426 0.7500; neighbours 6 O at 2.03–2.07 Å
O ×8 at 0.6484 0.2443 0.6262; neighbours 3 Cr at 1.89–2.00 Å, 1 Li at 2.13 Å
O ×8 at 0.3644 0.7469 0.8575; neighbours 1 Li at 1.91 Å, 2 Cr at 1.98 Å, 1 Sn at 2.03 Å
O ×8 at 0.3645 0.9726 0.6235; neighbours 2 Cr at 1.93–2.00 Å, 1 Li at 1.97 Å, 1 Sn at 2.07 Å
O ×8 at 0.3636 0.4824 0.1250; neighbours 1 Li at 1.95 Å, 2 Cr at 1.97 Å, 1 Sn at 2.05 Å
Volume 145.8 Å³ per formula unit, formation energy -714 kcal/mol

---

Li2Cr2SnO6
Space group Cmce (No. 64), 44 atoms in the conventional cell
Cell: a = 9.019 Å, b = 5.157 Å, c = 10.005 Å
Li ×8 at 0.7500 0.9002 0.7500; neighbours 4 O at 1.99–2.10 Å
Cr ×8 at 0.8366 0.0000 0.0000; neighbours 6 O at 1.97–2.03 Å
Sn ×4 at 0.5000 0.0000 0.0000; neighbours 6 O at 2.02–2.09 Å
O ×8 at 0.0000 0.6614 0.6006; neighbours 2 Cr at 1.97 Å, 1 Sn at 2.02 Å
O ×16 at 0.6753 0.8329 0.1069; neighbours 2 Li at 1.99–2.10 Å, 2 Cr at 2.00–2.03 Å, 1 Sn at 2.09 Å
Volume 116.3 Å³ per formula unit, formation energy -556 kcal/mol

---

Li2Cr3SnO8
Space group P4_32_12 (No. 96), 56 atoms in the conventional cell
Cell: a = 8.306 Å, c = 8.434 Å
Li ×8 at 0.4963 0.7507 0.8703; neighbours 4 O at 1.98–2.00 Å
Cr ×8 at 0.3813 0.1293 0.7441; neighbours 6 O at 1.98–2.00 Å
Cr ×4 at 0.3616 0.6384 0.2500; neighbours 6 O at 1.84–1.97 Å
Sn ×4 at 0.3797 0.3797 0.0000; neighbours 6 O at 2.06 Å
O ×8 at 0.4019 0.3683 0.7562; neighbours 2 Cr at 1.97–2.00 Å, 1 Li at 2.00 Å, 1 Sn at 2.07 Å
O ×8 at 0.3915 0.1333 0.9797; neighbours 2 Cr at 1.98 Å, 1 Li at 1.98 Å, 1 Sn at 2.06 Å
O ×8 at 0.3790 0.8589 0.2588; neighbours 3 Cr at 1.84–2.00 Å, 1 Li at 1.99 Å
O ×8 at 0.3732 0.6430 0.4837; neighbours 2 Cr at 1.97 Å, 1 Li at 1.98 Å, 1 Sn at 2.07 Å
Volume 145.5 Å³ per formula unit, formation energy -716 kcal/mol
Same arrangement of atoms: Li2CuFe3O8, Li2CoFe3O8, Li2Cr3WO8, Li2Ni3SnO8

---

LiCrSnO4
Space group Imma (No. 74), 28 atoms in the conventional cell
Cell: a = 5.890 Å, b = 6.186 Å, c = 8.496 Å
Li ×4 at 0.5000 0.7500 0.6277; neighbours 4 O at 1.97–2.07 Å
Cr ×4 at 0.2500 0.7500 0.2500; neighbours 6 O at 2.00 Å
Sn ×4 at 0.5000 0.0000 0.0000; neighbours 6 O at 2.04–2.07 Å
O ×8 at 0.5000 0.0310 0.7605; neighbours 2 Cr at 2.00 Å, 1 Sn at 2.04 Å, 1 Li at 2.07 Å
O ×8 at 0.2333 0.7500 0.4870; neighbours 1 Li at 1.97 Å, 1 Cr at 2.02 Å, 2 Sn at 2.07 Å
Volume 77.4 Å³ per formula unit, formation energy -356 kcal/mol

---

Crystal structure (±0.03 eV per atom)

Li4Cr3Sn2V3O16
Space group P1 (No. 1), 28 atoms in the conventional cell
Cell: a = 5.797 Å, b = 5.843 Å, c = 9.599 Å, α = 89.84 °, β = 89.56 °, γ = 60.30 °
Li ×1 at 0.6714 0.6672 0.1045; neighbours 4 O at 1.92–2.03 Å
Li ×1 at 0.9946 0.0020 0.0069; neighbours 4 O at 1.79–1.92 Å
Li ×1 at 0.9941 0.0024 0.5065; neighbours 4 O at 1.79–1.94 Å
Li ×1 at 0.3386 0.3320 0.6064; neighbours 4 O at 1.92–2.02 Å
V ×1 at 0.6521 0.1755 0.2806; neighbours 6 O at 1.84–2.07 Å, 1 V at 2.83 Å
V ×1 at 0.8268 0.8276 0.7817; neighbours 6 O at 1.85–2.04 Å
V ×1 at 0.1699 0.6598 0.2882; neighbours 6 O at 1.96–2.04 Å, 1 V at 2.83 Å
Cr ×1 at 0.8300 0.3397 0.7859; neighbours 6 O at 1.97–2.01 Å
Cr ×1 at 0.3384 0.8311 0.7867; neighbours 6 O at 1.96–2.00 Å
Cr ×1 at 0.1694 0.1702 0.2861; neighbours 6 O at 1.95–2.01 Å
Sn ×1 at 0.6646 0.6633 0.5086; neighbours 6 O at 2.02–2.13 Å
Sn ×1 at 0.3279 0.3351 0.0064; neighbours 6 O at 2.02–2.14 Å
O ×1 at 0.8398 0.3196 0.4018; neighbours 1 Li at 1.90 Å, 1 Cr at 1.99 Å, 1 Sn at 2.02 Å, 1 V at 2.04 Å
O ×1 at 0.5164 0.5187 0.6639; neighbours 1 Li at 1.92 Å, 2 Cr at 1.98 Å, 1 Sn at 2.09 Å
O ×1 at 0.6766 0.6773 0.8932; neighbours 1 V at 1.85 Å, 2 Cr at 1.99 Å, 1 Li at 2.03 Å
O ×1 at 0.9940 0.9946 0.6928; neighbours 1 Li at 1.79 Å, 1 V at 1.88 Å, 2 Cr at 1.96 Å
O ×1 at 0.9848 0.0123 0.1928; neighbours 1 Li at 1.79 Å, 2 V at 1.87–2.01 Å, 1 Cr at 1.95 Å
O ×1 at 0.3210 0.8368 0.3986; neighbours 1 Li at 1.94 Å, 1 V at 1.97 Å, 1 Cr at 2.01 Å, 1 Sn at 2.03 Å
O ×1 at 0.9686 0.5212 0.6613; neighbours 1 Li at 1.93 Å, 1 V at 1.94 Å, 1 Cr at 2.01 Å, 1 Sn at 2.13 Å
O ×1 at 0.5210 0.9660 0.6611; neighbours 1 Li at 1.93 Å, 1 V at 1.93 Å, 1 Cr at 2.00 Å, 1 Sn at 2.12 Å
O ×1 at 0.1577 0.1603 0.8999; neighbours 1 Li at 1.91 Å, 2 Cr at 1.99 Å, 1 Sn at 2.02 Å
O ×1 at 0.8399 0.8338 0.3982; neighbours 1 Li at 1.93 Å, 2 V at 1.96–2.07 Å, 1 Sn at 2.03 Å
O ×1 at 0.4860 0.0348 0.1598; neighbours 1 V at 1.94 Å, 1 Li at 1.94 Å, 1 Cr at 2.00 Å, 1 Sn at 2.12 Å
O ×1 at 0.0353 0.4811 0.1629; neighbours 1 Li at 1.92 Å, 1 Cr at 1.98 Å, 1 V at 1.99 Å, 1 Sn at 2.10 Å
O ×1 at 0.3588 0.3138 0.3965; neighbours 2 V at 1.84–2.04 Å, 1 Cr at 1.99 Å, 1 Li at 2.02 Å
O ×1 at 0.6759 0.1619 0.8992; neighbours 1 Li at 1.91 Å, 1 Cr at 1.99 Å, 1 Sn at 2.03 Å, 1 V at 2.04 Å
O ×1 at 0.4885 0.4804 0.1599; neighbours 1 Li at 1.93 Å, 2 V at 1.94–2.02 Å, 1 Sn at 2.14 Å
O ×1 at 0.1581 0.6812 0.9015; neighbours 1 Li at 1.92 Å, 1 Cr at 1.99 Å, 1 Sn at 2.03 Å, 1 V at 2.03 Å
Volume 282.4 Å³ per formula unit, formation energy −66.20 eV per formula unit